## Relaxed crystal structure (calculated, machine-learned potential, ±3 kJ/mol per atom)

Na6Ca4La4SiS11O48
Space group P1 (No. 1), 222 atoms in the conventional cell
Cell: a = 8.905 Å, b = 15.490 Å, c = 23.158 Å, α = 90.54 °, β = 90.24 °, γ = 90.47 °
Na: neighbours 5 to 8 O at 2.23–3.05 Å
Ca: neighbours 6 to 8 O at 2.21–3.15 Å
La: neighbours 7 to 9 O at 2.17–3.36 Å
Si: neighbours 4 O at 1.59–1.67 Å
S: neighbours 4 O at 1.43–1.50 Å
O: neighbours 0 to 1 S at 1.43–1.50 Å, 0 to 2 La at 2.17–3.36 Å, 0 to 2 Ca at 2.21–3.15 Å, 0 to 3 Na at 2.23–3.05 Å, 0 to 1 Si at 1.59–1.67 Å
Volume 1064.7 Å³ per formula unit, formation energy −17272 kJ/mol